Crystal structures (computed, ±3 kJ/mol per atom)

### KNa7V6Mo2O20
Space group P1 (No. 1), 144 atoms in the conventional cell
Cell: a = 10.803 Å, b = 11.124 Å, c = 16.304 Å, α = 109.90 °, β = 108.87 °, γ = 90.10 °
K: neighbours 10 O at 2.49–3.47 Å
Na: neighbours 8 O at 2.26–3.04 Å
V: neighbours 4 to 6 O at 1.71–2.22 Å
Mo: neighbours 6 O at 1.85–2.15 Å
O: neighbours 0 to 2 V at 1.71–2.22 Å, 1 to 4 Na at 2.26–3.04 Å, 0 to 2 Mo at 1.85–2.15 Å, 0 to 3 K at 2.49–3.47 Å
Volume 432.4 Å³ per formula unit, formation energy −7803 kJ/mol

### KNa7V6Mo2O24
Space group P1 (No. 1), 40 atoms in the conventional cell
Cell: a = 7.472 Å, b = 7.506 Å, c = 7.830 Å, α = 89.25 °, β = 89.44 °, γ = 89.74 °
K ×1 at 0.4958 0.2530 0.2468; neighbours 12 O at 2.58–2.91 Å
Na ×1 at 0.4851 0.7323 0.2454; neighbours 11 O at 2.33–3.05 Å
Na ×1 at 0.9969 0.7245 0.2413; neighbours 10 O at 2.34–2.93 Å
Na ×1 at 0.9984 0.2596 0.2024; neighbours 8 O at 2.36–2.64 Å
Na ×1 at 0.5002 0.7411 0.7009; neighbours 9 O at 2.33–3.04 Å
Na ×1 at 0.9964 0.7373 0.7342; neighbours 12 O at 2.40–2.94 Å
Na ×1 at 0.5011 0.2655 0.7436; neighbours 11 O at 2.35–3.03 Å
Na ×1 at 0.9924 0.2640 0.7519; neighbours 10 O at 2.35–2.93 Å
V ×1 at 0.2540 0.5077 0.9744; neighbours 6 O at 1.67–2.37 Å
V ×1 at 0.7465 0.5076 0.9764; neighbours 6 O at 1.67–2.34 Å
V ×1 at 0.2204 0.9890 0.4799; neighbours 6 O at 1.69–2.28 Å
V ×1 at 0.7421 0.9819 0.4703; neighbours 6 O at 1.70–2.29 Å
V ×1 at 0.2303 0.4759 0.4886; neighbours 6 O at 1.67–2.22 Å
V ×1 at 0.7381 0.4783 0.4817; neighbours 6 O at 1.67–2.26 Å
Mo ×1 at 0.2545 0.9971 0.9780; neighbours 6 O at 1.75–2.31 Å
Mo ×1 at 0.7439 0.9958 0.9802; neighbours 6 O at 1.75–2.26 Å
O ×1 at 0.2049 0.0281 0.2672; neighbours 1 V at 1.69 Å, 1 Mo at 2.31 Å, 3 Na at 2.37–3.05 Å, 1 K at 2.76 Å
O ×1 at 0.7943 0.0270 0.2626; neighbours 1 V at 1.70 Å, 1 Mo at 2.26 Å, 2 Na at 2.36–2.73 Å, 1 K at 2.80 Å
O ×1 at 0.2233 0.4810 0.2755; neighbours 2 V at 1.67–2.37 Å, 3 Na at 2.45–2.73 Å, 1 K at 2.66 Å
O ×1 at 0.7804 0.4759 0.2717; neighbours 2 V at 1.67–2.34 Å, 3 Na at 2.36–2.93 Å, 1 K at 2.72 Å
O ×1 at 0.3002 0.9757 0.7598; neighbours 1 Mo at 1.75 Å, 1 V at 2.28 Å, 3 Na at 2.35–2.91 Å
O ×1 at 0.7087 0.9724 0.7610; neighbours 1 Mo at 1.75 Å, 1 V at 2.29 Å, 3 Na at 2.39–2.78 Å
O ×1 at 0.2779 0.5303 0.7627; neighbours 2 V at 1.67–2.22 Å, 4 Na at 2.34–2.93 Å
O ×1 at 0.7318 0.5312 0.7646; neighbours 2 V at 1.67–2.26 Å, 4 Na at 2.39–2.79 Å
O ×1 at 0.2271 0.7573 0.0356; neighbours 1 Mo at 1.86 Å, 1 V at 1.95 Å, 3 Na at 2.36–2.94 Å
O ×1 at 0.7735 0.7565 0.0365; neighbours 1 Mo at 1.86 Å, 1 V at 1.94 Å, 3 Na at 2.34–2.88 Å
O ×1 at 0.2685 0.2466 0.9861; neighbours 1 Mo at 1.88 Å, 1 V at 1.96 Å, 3 Na at 2.56–2.77 Å, 1 K at 2.67 Å
O ×1 at 0.7321 0.2463 0.9843; neighbours 1 Mo at 1.88 Å, 1 V at 1.96 Å, 3 Na at 2.57–2.65 Å, 1 K at 2.70 Å
O ×1 at 0.2368 0.7619 0.4899; neighbours 2 V at 1.71–2.15 Å, 4 Na at 2.58–2.68 Å
O ×1 at 0.7855 0.7585 0.4888; neighbours 2 V at 1.71–2.14 Å, 4 Na at 2.50–2.97 Å
O ×1 at 0.2778 0.2553 0.5347; neighbours 2 V at 1.73–2.10 Å, 2 Na at 2.35–2.72 Å, 1 K at 2.77 Å
O ×1 at 0.7372 0.2563 0.5368; neighbours 2 V at 1.72–2.13 Å, 2 Na at 2.38–2.56 Å, 1 K at 2.91 Å
O ×1 at 0.4997 0.9774 0.0524; neighbours 2 Mo at 1.91–1.93 Å, 1 Na at 2.37 Å, 1 K at 2.58 Å
O ×1 at 0.0016 0.0197 0.9605; neighbours 2 Mo at 1.90–1.94 Å, 3 Na at 2.44–2.78 Å
O ×1 at 0.5005 0.5214 0.0302; neighbours 2 V at 1.88–1.90 Å, 3 Na at 2.33–3.04 Å, 1 K at 2.62 Å
O ×1 at 0.0025 0.4864 0.9889; neighbours 2 V at 1.89–1.92 Å, 4 Na at 2.37–2.73 Å
O ×1 at 0.5142 0.9835 0.4707; neighbours 2 V at 1.70–2.20 Å, 3 Na at 2.55–3.03 Å, 1 K at 2.66 Å
O ×1 at 0.0071 0.0232 0.5534; neighbours 2 V at 1.71–2.12 Å, 2 Na at 2.40–2.56 Å
O ×1 at 0.5108 0.5272 0.4878; neighbours 2 V at 1.74–2.13 Å, 3 Na at 2.33–2.79 Å, 1 K at 2.81 Å
O ×1 at 0.0075 0.4900 0.5424; neighbours 2 V at 1.72–2.08 Å, 3 Na at 2.35–2.93 Å
Volume 439.1 Å³ per formula unit, formation energy −8781 kJ/mol


Crystal structure (±0.03 eV per atom)

K4Na4Mo5W3O20
Space group P1 (No. 1), 144 atoms in the conventional cell
Cell: a = 11.123 Å, b = 11.130 Å, c = 17.163 Å, α = 108.59 °, β = 108.89 °, γ = 90.09 °
K: neighbours 9 to 10 O at 2.38–3.44 Å
Na: neighbours 7 to 9 O at 2.19–3.05 Å
Mo: neighbours 4 to 6 O at 1.87–2.74 Å, 0 to 1 Mo at 2.52 Å, 0 to 1 W at 2.73 Å
W: neighbours 3 to 5 O at 1.75–2.62 Å, 0 to 2 W at 2.43–2.89 Å, 0 to 1 Mo at 2.73 Å
O: neighbours 0 to 3 Mo at 1.87–2.74 Å, 0 to 4 Na at 2.19–3.05 Å, 0 to 4 K at 2.38–3.44 Å, 0 to 2 W at 1.75–2.62 Å
Volume 473.1 Å³ per formula unit, formation energy -66.88 eV per formula unit